Crystal structure (calculated, ±0.03 eV/atom)

### TlGeBr3
Space group P2_12_12_1 (No. 19), 20 atoms in the conventional cell
Cell: a = 4.416 Å, b = 8.771 Å, c = 15.609 Å
Tl ×4 at 0.5056 0.8391 0.6628; neighbours 9 Br at 3.31–3.60 Å
Ge ×4 at 0.0795 0.8950 0.9321; neighbours 3 Br at 2.52–2.58 Å
Br ×4 at 0.4705 0.0756 0.0008; neighbours 1 Ge at 2.58 Å, 3 Tl at 3.37–3.51 Å
Br ×4 at 0.9827 0.7766 0.1353; neighbours 1 Ge at 2.56 Å, 2 Tl at 3.31–3.40 Å
Br ×4 at 0.0172 0.0507 0.7975; neighbours 1 Ge at 2.52 Å, 4 Tl at 3.35–3.60 Å
Volume 151.1 Å³ per formula unit, formation energy -0.723 eV/atom